## Relaxed crystal structures (computed, machine-learned potential, ±1.2 kcal/mol per atom)

SiO2
Space group C2/m (No. 12), 228 atoms in the conventional cell
Cell: a = 29.140 Å, b = 13.936 Å, c = 12.355 Å, β = 105.32 °
Si ×8; neighbours 4 O at 1.61 Å
Si ×8; neighbours 4 O at 1.61 Å
Si ×8; neighbours 4 O at 1.60–1.62 Å
Si ×8; neighbours 4 O at 1.60–1.61 Å
Si ×8; neighbours 4 O at 1.60–1.62 Å
Si ×8; neighbours 4 O at 1.60 Å
Si ×8; neighbours 4 O at 1.60 Å
Si ×4; neighbours 4 O at 1.60–1.62 Å
Si ×4; neighbours 4 O at 1.60 Å
Si ×4; neighbours 4 O at 1.59 Å
Si ×4; neighbours 4 O at 1.60 Å
Si ×4; neighbours 4 O at 1.60 Å
O ×8; neighbours 2 Si at 1.61 Å
O ×8; neighbours 2 Si at 1.61 Å
O ×4; neighbours 2 Si at 1.61 Å
O ×8; neighbours 2 Si at 1.61 Å
O ×8; neighbours 2 Si at 1.61 Å
O ×4; neighbours 2 Si at 1.62 Å
O ×4; neighbours 2 Si at 1.61 Å
O ×8; neighbours 2 Si at 1.60 Å
O ×4; neighbours 2 Si at 1.60 Å
O ×8; neighbours 2 Si at 1.61 Å
O ×4; neighbours 2 Si at 1.60 Å
O ×4; neighbours 2 Si at 1.61 Å
O ×4; neighbours 2 Si at 1.60 Å
O ×8; neighbours 2 Si at 1.59 Å
O ×8; neighbours 2 Si at 1.61 Å
O ×8; neighbours 2 Si at 1.60 Å
O ×8; neighbours 2 Si at 1.62 Å
O ×8; neighbours 2 Si at 1.60 Å
O ×8; neighbours 2 Si at 1.60 Å
O ×4; neighbours 2 Si at 1.61 Å
O ×8; neighbours 2 Si at 1.60 Å
O ×8; neighbours 2 Si at 1.60 Å
O ×8; neighbours 2 Si at 1.60 Å
Volume 63.7 Å³ per formula unit, formation energy -218 kcal/mol

---

Na3InSnSi2SO12
Space group Cc (No. 9), 80 atoms in the conventional cell
Cell: a = 15.376 Å, b = 9.033 Å, c = 9.080 Å, β = 125.84 °
Na ×4; neighbours 7 O at 2.26–2.82 Å
Na ×4; neighbours 8 O at 2.36–2.98 Å
Na ×4; neighbours 6 O at 2.27–2.80 Å
In ×4; neighbours 6 O at 2.05–2.37 Å
Si ×4; neighbours 4 O at 1.59–1.67 Å
Si ×4; neighbours 4 O at 1.61–1.64 Å
Sn ×4; neighbours 6 O at 1.94–2.24 Å
S ×4; neighbours 4 O at 1.44–1.48 Å
O ×4; neighbours 1 Si at 1.59 Å, 1 In at 2.05 Å, 1 Na at 2.26 Å
O ×4; neighbours 1 Si at 1.61 Å, 1 In at 2.07 Å, 2 Na at 2.40–2.98 Å
O ×4; neighbours 1 S at 1.44 Å, 1 In at 2.14 Å
O ×4; neighbours 1 S at 1.48 Å, 1 Sn at 2.24 Å, 1 Na at 2.54 Å
O ×4; neighbours 1 Si at 1.64 Å, 1 Sn at 1.98 Å, 2 Na at 2.66–2.82 Å
O ×4; neighbours 1 Si at 1.63 Å, 1 Sn at 1.94 Å, 1 Na at 2.81 Å
O ×4; neighbours 1 S at 1.47 Å, 1 In at 2.37 Å, 3 Na at 2.45–2.80 Å
O ×4; neighbours 1 Si at 1.61 Å, 1 In at 2.09 Å, 2 Na at 2.37 Å
O ×4; neighbours 1 Si at 1.60 Å, 1 In at 2.09 Å, 2 Na at 2.27–2.35 Å
O ×4; neighbours 1 Si at 1.67 Å, 1 Sn at 2.01 Å, 3 Na at 2.34–2.62 Å
O ×4; neighbours 1 Si at 1.63 Å, 1 Sn at 1.99 Å, 2 Na at 2.40–2.50 Å
O ×4; neighbours 1 S at 1.48 Å, 1 Sn at 2.24 Å, 2 Na at 2.50 Å
Volume 255.6 Å³ per formula unit, formation energy -1054 kcal/mol

---

PrRhC2
Space group Amm2 (No. 38), 8 atoms in the conventional cell
Cell: a = 3.651 Å, b = 4.711 Å, c = 6.582 Å
Pr ×2; neighbours 8 C at 2.77–2.84 Å, 6 Rh at 3.08 Å, 8 Pr at 3.65–4.71 Å
Rh ×2; neighbours 4 C at 2.10–2.14 Å, 6 Pr at 3.08 Å
C ×4; neighbours 1 C at 1.34 Å, 2 Rh at 2.10–2.14 Å, 4 Pr at 2.77–2.84 Å
Volume 56.6 Å³ per formula unit, formation energy -35 kcal/mol

---

Na2GaCPO7
Space group P2_1/m (No. 11), 24 atoms in the conventional cell
Cell: a = 5.102 Å, b = 6.420 Å, c = 8.849 Å, β = 91.48 °
Na ×4; neighbours 6 O at 2.22–2.81 Å
Ga ×2; neighbours 6 O at 1.91–2.09 Å
P ×2; neighbours 4 O at 1.52–1.56 Å
C ×2; neighbours 3 O at 1.24–1.32 Å
O ×2; neighbours 1 C at 1.24 Å, 2 Na at 2.22 Å
O ×2; neighbours 1 C at 1.29 Å, 1 Ga at 2.09 Å, 2 Na at 2.31 Å
O ×2; neighbours 1 C at 1.32 Å, 1 Ga at 1.96 Å, 2 Na at 2.26 Å
O ×4; neighbours 1 P at 1.52 Å, 1 Ga at 1.98 Å, 1 Na at 2.42 Å
O ×2; neighbours 1 P at 1.54 Å, 1 Ga at 1.93 Å, 2 Na at 2.43 Å
O ×2; neighbours 1 P at 1.56 Å, 1 Ga at 1.91 Å, 2 Na at 2.81 Å
Volume 144.9 Å³ per formula unit, formation energy -623 kcal/mol

---

ErP3O9
Space group P2_1/m (No. 11), 52 atoms in the conventional cell
Cell: a = 6.947 Å, b = 9.661 Å, c = 10.928 Å, β = 91.69 °
Er ×2; neighbours 6 O at 2.21–2.26 Å
Er ×2; neighbours 6 O at 2.22–2.24 Å
P ×2; neighbours 4 O at 1.48–1.59 Å
P ×4; neighbours 4 O at 1.48–1.60 Å
P ×4; neighbours 4 O at 1.48–1.59 Å
P ×2; neighbours 4 O at 1.48–1.59 Å
O ×2; neighbours 1 P at 1.48 Å, 1 Er at 2.26 Å
O ×2; neighbours 1 P at 1.48 Å, 1 Er at 2.23 Å
O ×4; neighbours 2 P at 1.58 Å
O ×4; neighbours 1 P at 1.48 Å, 1 Er at 2.21 Å
O ×4; neighbours 1 P at 1.48 Å, 1 Er at 2.22 Å
O ×4; neighbours 2 P at 1.59 Å
O ×4; neighbours 1 P at 1.48 Å, 1 Er at 2.23 Å
O ×4; neighbours 1 P at 1.49 Å, 1 Er at 2.22 Å
O ×4; neighbours 2 P at 1.58 Å
O ×2; neighbours 1 P at 1.48 Å, 1 Er at 2.24 Å
O ×2; neighbours 1 P at 1.48 Å, 1 Er at 2.23 Å
Volume 183.3 Å³ per formula unit, formation energy -857 kcal/mol

---

Ba2SrN2
Space group P-3m1 (No. 164), 5 atoms in the conventional cell
Cell: a = 3.883 Å, c = 10.124 Å
Ba ×2; neighbours 3 N at 2.58 Å
Sr ×1; neighbours 6 N at 2.80 Å
N ×2; neighbours 3 Ba at 2.58 Å, 3 Sr at 2.80 Å
Volume 132.2 Å³ per formula unit, formation energy -58 kcal/mol


## Relaxed crystal structures (±5 kJ/mol per atom)

Nb4CoP
Space group P4/mcc (No. 124), 12 atoms in the conventional cell
Cell: a = 6.087 Å, c = 5.017 Å
Nb ×8 at 0.3362 0.1602 0.5000; neighbours 2 Co at 2.59 Å, 2 P at 2.62 Å, 11 Nb at 2.79–3.25 Å
Co ×2 at 0.0000 0.0000 0.7500; neighbours 2 Co at 2.51 Å, 8 Nb at 2.59 Å
P ×2 at 0.5000 0.5000 0.7500; neighbours 2 P at 2.51 Å, 8 Nb at 2.62 Å
Volume 93.0 Å³ per formula unit, formation energy -286 kJ/mol

CaAlTaO5
Space group C2/c (No. 15), 32 atoms in the conventional cell
Cell: a = 6.683 Å, b = 8.926 Å, c = 7.334 Å, β = 114.28 °
Ca ×4 at 0.5000 0.8316 0.7500; neighbours 7 O at 2.30–2.72 Å
Ta ×4 at 0.0000 0.0000 0.5000; neighbours 6 O at 1.95–1.99 Å
Al ×4 at 0.5000 0.8149 0.2500; neighbours 4 O at 1.75 Å
O ×4 at 0.5000 0.5735 0.7500; neighbours 2 Ta at 1.95 Å, 1 Ca at 2.30 Å
O ×8 at 0.3090 0.9401 0.0852; neighbours 1 Al at 1.75 Å, 1 Ta at 1.97 Å, 1 Ca at 2.44 Å
O ×8 at 0.3951 0.7021 0.3860; neighbours 1 Al at 1.75 Å, 1 Ta at 1.99 Å, 2 Ca at 2.43–2.72 Å
Volume 99.7 Å³ per formula unit, formation energy -2608 kJ/mol

CrNi2Hg
Space group F-43m (No. 216), 16 atoms in the conventional cell
Cell: a = 6.054 Å
Cr ×4 at 0.7500 0.7500 0.7500; neighbours 10 Ni at 2.62–3.03 Å, 4 Hg at 2.62 Å
Ni ×4 at 0.7500 0.7500 0.2500; neighbours 4 Ni at 2.62 Å, 4 Hg at 2.62 Å, 6 Cr at 3.03 Å
Ni ×4 at 0.0000 0.5000 0.0000; neighbours 4 Cr at 2.62 Å, 4 Ni at 2.62 Å, 6 Hg at 3.03 Å
Hg ×4 at 0.5000 0.0000 0.5000; neighbours 10 Ni at 2.62–3.03 Å, 4 Cr at 2.62 Å
Volume 55.5 Å³ per formula unit, formation energy 95 kJ/mol

NaLi2Ru6O12
Space group P-3 (No. 147), 21 atoms in the conventional cell
Cell: a = 9.392 Å, c = 2.729 Å
Na ×1 at 0.0000 0.0000 0.0000; neighbours 6 O at 2.51 Å
Li ×2 at 0.6667 0.3333 0.7495; neighbours 6 O at 2.13 Å
Ru ×6 at 0.3587 0.3419 0.7497; neighbours 6 O at 1.98–2.04 Å, 2 Ru at 2.73 Å
O ×6 at 0.5434 0.4097 0.2498; neighbours 3 Ru at 2.03 Å, 2 Li at 2.13 Å
O ×6 at 0.1056 0.8129 0.2500; neighbours 3 Ru at 1.98 Å, 1 Na at 2.51 Å
Volume 208.5 Å³ per formula unit, formation energy -2525 kJ/mol